# Relaxed crystal structures (computed, ±0.05 eV/atom)

### Fe2Ni
Space group P-3m1 (No. 164), 3 atoms in the conventional cell
Cell: a = 2.524 Å, c = 6.245 Å
Fe ×2 at 0.3333 0.6667 0.1716; neighbours 3 Ni at 2.52 Å, 9 Fe at 2.52–2.59 Å
Ni ×1 at 0.0000 0.0000 0.5000; neighbours 6 Fe at 2.52 Å, 6 Ni at 2.52 Å
Volume 34.5 Å³ per formula unit, formation energy 0.037 eV/atom

### Ni2Fe13O20
Space group Cm (No. 8), 140 atoms in the conventional cell
Cell: a = 10.226 Å, b = 5.906 Å, c = 24.339 Å, β = 98.05 °
Fe ×4 at 0.9494 0.7486 0.1013; neighbours 6 O at 1.99–2.05 Å
Fe ×2 at 0.1741 0.5000 0.0261; neighbours 4 O at 1.90 Å
Fe ×2 at 0.0998 0.5000 0.2996; neighbours 6 O at 2.02–2.04 Å
Fe ×2 at 0.5021 0.5000 0.0007; neighbours 6 O at 2.01–2.04 Å
Fe ×2 at 0.2265 0.5000 0.1739; neighbours 4 O at 1.88–1.91 Å
Fe ×4 at 0.8498 0.7501 0.2996; neighbours 6 O at 2.02–2.04 Å
Fe ×4 at 0.2499 0.2507 0.4991; neighbours 6 O at 2.02–2.05 Å
Fe ×2 at 0.0749 0.0000 0.2250; neighbours 4 O at 1.90 Å
Fe ×2 at 0.9750 0.5000 0.4252; neighbours 4 O at 1.89 Å
Fe ×2 at 0.3751 0.5000 0.6253; neighbours 4 O at 1.90 Å
Fe ×2 at 0.4991 0.5000 0.4991; neighbours 6 O at 2.02–2.05 Å
Fe ×2 at 0.1246 0.0000 0.3738; neighbours 4 O at 1.90 Å
Fe ×2 at 0.5248 0.0000 0.5744; neighbours 4 O at 1.90 Å
Fe ×2 at 0.4250 0.5000 0.7748; neighbours 4 O at 1.90 Å
Fe ×4 at 0.1500 0.7491 0.7006; neighbours 6 O at 2.02–2.05 Å
Fe ×4 at 0.5504 0.2487 0.8996; neighbours 6 O at 2.02–2.05 Å
Fe ×2 at 0.2754 0.0000 0.8256; neighbours 4 O at 1.89 Å
Fe ×2 at 0.4008 0.0000 0.7006; neighbours 6 O at 2.02–2.04 Å
Fe ×2 at 0.7990 0.0000 0.8996; neighbours 6 O at 2.01–2.05 Å
Fe ×2 at 0.1999 0.0000 0.5998; neighbours 6 O at 2.05 Å
Fe ×2 at 0.3260 0.0000 0.9757; neighbours 4 O at 1.89–1.91 Å
Ni ×2 at 0.2998 0.5000 0.3996; neighbours 6 O at 2.06 Å
Ni ×2 at 0.7001 0.5000 0.1006; neighbours 6 O at 2.04–2.07 Å
Ni ×2 at 0.8992 0.5000 0.1998; neighbours 6 O at 2.04–2.07 Å
Ni ×2 at 0.6001 0.0000 0.8002; neighbours 6 O at 2.06 Å
O ×4 at 0.0927 0.7616 0.0511; neighbours 3 Fe at 1.90–2.04 Å, 1 Ni at 2.07 Å
O ×2 at 0.3594 0.5000 0.0516; neighbours 4 Fe at 1.91–2.05 Å
O ×2 at 0.0426 0.5000 0.1477; neighbours 3 Fe at 1.90–2.01 Å, 1 Ni at 2.07 Å
O ×2 at 0.2510 0.5000 0.2533; neighbours 4 Fe at 1.91–2.04 Å
O ×2 at 0.8541 0.5000 0.0542; neighbours 3 Fe at 1.89–2.03 Å, 1 Ni at 2.06 Å
O ×4 at 0.8055 0.7404 0.1482; neighbours 2 Fe at 1.88–1.99 Å, 2 Ni at 2.04 Å
O ×4 at 0.2030 0.7380 0.3472; neighbours 3 Fe at 1.90–2.02 Å, 1 Ni at 2.06 Å
O ×4 at 0.9971 0.2614 0.2524; neighbours 3 Fe at 1.90–2.02 Å, 1 Ni at 2.07 Å
O ×2 at 0.1579 0.5000 0.4518; neighbours 3 Fe at 1.89–2.02 Å, 1 Ni at 2.06 Å
O ×2 at 0.3487 0.5000 0.5464; neighbours 4 Fe at 1.90–2.05 Å
O ×2 at 0.0456 0.0000 0.1463; neighbours 3 Fe at 1.90–2.02 Å, 1 Ni at 2.06 Å
O ×2 at 0.9486 0.5000 0.3461; neighbours 4 Fe at 1.91–2.04 Å
O ×2 at 0.7581 0.5000 0.2524; neighbours 3 Fe at 1.90–2.02 Å, 1 Ni at 2.06 Å
O ×2 at 0.4411 0.5000 0.3472; neighbours 3 Fe at 1.90–2.02 Å, 1 Ni at 2.06 Å
O ×4 at 0.1034 0.7623 0.5480; neighbours 4 Fe at 1.90–2.05 Å
O ×4 at 0.8968 0.7611 0.4518; neighbours 3 Fe at 1.89–2.02 Å, 1 Ni at 2.06 Å
O ×4 at 0.2965 0.2377 0.6518; neighbours 4 Fe at 1.90–2.05 Å
O ×2 at 0.0588 0.0000 0.6518; neighbours 4 Fe at 1.90–2.05 Å
O ×2 at 0.7419 0.0000 0.7479; neighbours 3 Fe at 1.90–2.02 Å, 1 Ni at 2.06 Å
O ×2 at 0.5512 0.0000 0.6534; neighbours 4 Fe at 1.90–2.05 Å
O ×2 at 0.3411 0.0000 0.5480; neighbours 4 Fe at 1.90–2.05 Å
O ×2 at 0.4511 0.5000 0.8536; neighbours 4 Fe at 1.90–2.04 Å
O ×2 at 0.1509 0.0000 0.4528; neighbours 4 Fe at 1.90–2.04 Å
O ×4 at 0.5031 0.2388 0.7479; neighbours 3 Fe at 1.90–2.02 Å, 1 Ni at 2.06 Å
O ×4 at 0.4042 0.2643 0.9492; neighbours 4 Fe at 1.91–2.05 Å
O ×4 at 0.1975 0.7389 0.8524; neighbours 3 Fe at 1.89–2.02 Å, 1 Ni at 2.06 Å
O ×2 at 0.6495 0.0000 0.9473; neighbours 4 Fe at 1.90–2.05 Å
O ×2 at 0.4581 0.0000 0.8523; neighbours 3 Fe at 1.89–2.02 Å, 1 Ni at 2.06 Å
O ×2 at 0.2489 0.0000 0.7466; neighbours 4 Fe at 1.90–2.04 Å
O ×2 at 0.1416 0.0000 0.9494; neighbours 4 Fe at 1.90–2.05 Å
Volume 363.9 Å³ per formula unit, formation energy -1.647 eV/atom

### Ni11Fe14O32
Space group P1 (No. 1), 57 atoms in the conventional cell
Cell: a = 5.846 Å, b = 5.892 Å, c = 19.665 Å, α = 88.74 °, β = 81.56 °, γ = 60.45 °
Fe ×1 at 0.5198 0.7079 0.2448; neighbours 4 O at 1.88–1.90 Å
Fe ×1 at 0.6340 0.6756 0.0591; neighbours 4 O at 1.85–1.91 Å
Fe ×1 at 0.0756 0.6952 0.1533; neighbours 6 O at 1.97–2.04 Å
Fe ×1 at 0.1514 0.3945 0.3077; neighbours 4 O at 1.85–1.93 Å
Fe ×1 at 0.0966 0.3689 0.5099; neighbours 5 O at 1.87–2.10 Å, 1 Ni at 2.48 Å
Fe ×1 at 0.3182 0.3314 0.0270; neighbours 6 O at 1.98–2.04 Å
Fe ×1 at 0.5781 0.1921 0.1532; neighbours 6 O at 1.97–2.05 Å
Fe ×1 at 0.6069 0.3240 0.5428; neighbours 5 O at 1.85–2.15 Å, 1 Ni at 2.46 Å
Fe ×1 at 0.0920 0.9185 0.3949; neighbours 6 O at 1.94–2.25 Å
Fe ×1 at 0.4810 0.2733 0.7488; neighbours 4 O at 1.85–1.92 Å
Fe ×1 at 0.0012 0.9883 0.9954; neighbours 4 O at 1.88–1.91 Å
Fe ×1 at 0.5464 0.7364 0.6663; neighbours 5 O at 1.90–2.05 Å
Fe ×1 at 0.5587 0.9661 0.9002; neighbours 6 O at 1.91–2.09 Å
Fe ×1 at 0.0551 0.4724 0.9010; neighbours 6 O at 1.91–2.09 Å
Ni ×1 at 0.0772 0.1921 0.1519; neighbours 6 O at 2.03–2.07 Å
Ni ×1 at 0.5912 0.4218 0.3992; neighbours 6 O at 2.00–2.24 Å
Ni ×1 at 0.5907 0.9218 0.3942; neighbours 5 O at 1.97–2.05 Å
Ni ×1 at 0.8330 0.0579 0.2754; neighbours 6 O at 2.01–2.08 Å
Ni ×1 at 0.7933 0.8480 0.5278; neighbours 6 O at 1.97–2.23 Å, 2 Fe at 2.46–2.48 Å
Ni ×1 at 0.0563 0.2583 0.6537; neighbours 6 O at 1.96–2.26 Å
Ni ×1 at 0.0404 0.7655 0.6586; neighbours 6 O at 1.98–2.33 Å
Ni ×1 at 0.3096 0.8475 0.5267; neighbours 6 O at 1.94–2.17 Å
Ni ×1 at 0.1137 0.9579 0.8087; neighbours 4 O at 1.93–1.96 Å
Ni ×1 at 0.5587 0.4730 0.9034; neighbours 6 O at 2.00–2.08 Å
Ni ×1 at 0.8069 0.6092 0.7813; neighbours 6 O at 2.03–2.11 Å
O ×1 at 0.9667 0.5073 0.0911; neighbours 3 Fe at 1.89–2.03 Å, 1 Ni at 2.06 Å
O ×1 at 0.2120 0.3766 0.2086; neighbours 3 Fe at 1.93–2.01 Å, 1 Ni at 2.05 Å
O ×1 at 0.4381 0.5031 0.0917; neighbours 4 Fe at 1.91–2.05 Å
O ×1 at 0.4418 0.0332 0.0908; neighbours 3 Fe at 1.90–2.03 Å, 1 Ni at 2.05 Å
O ×1 at 0.7114 0.3578 0.2101; neighbours 2 Fe at 1.88–1.97 Å, 2 Ni at 2.03–2.05 Å
O ×1 at 0.4794 0.2345 0.3377; neighbours 1 Fe at 1.85 Å, 3 Ni at 2.00–2.03 Å
O ×1 at 0.7133 0.8784 0.2099; neighbours 3 Fe at 1.90–2.00 Å, 1 Ni at 2.08 Å
O ×1 at 0.7300 0.0941 0.4539; neighbours 3 Ni at 1.97–2.05 Å, 2 Fe at 2.02–2.04 Å
O ×1 at 0.9559 0.2277 0.3386; neighbours 2 Fe at 1.88–1.98 Å, 2 Ni at 2.02–2.05 Å
O ×1 at 0.9421 0.0080 0.0939; neighbours 3 Fe at 1.91–2.03 Å, 1 Ni at 2.07 Å
O ×1 at 0.1937 0.8750 0.2107; neighbours 2 Fe at 1.88–1.97 Å, 2 Ni at 2.04–2.06 Å
O ×1 at 0.9589 0.7480 0.3398; neighbours 2 Fe at 1.88–1.96 Å, 2 Ni at 2.01–2.08 Å
O ×1 at 0.9244 0.0831 0.5776; neighbours 1 Fe at 1.91 Å, 4 Ni at 2.08–2.33 Å
O ×1 at 0.2341 0.0743 0.4499; neighbours 2 Fe at 1.87–1.94 Å, 2 Ni at 1.95–1.97 Å
O ×1 at 0.1856 0.9489 0.7081; neighbours 1 Fe at 1.90 Å, 3 Ni at 1.96–2.01 Å
O ×1 at 0.2088 0.6123 0.4729; neighbours 2 Fe at 1.94–2.25 Å, 3 Ni at 2.11–2.24 Å
O ×1 at 0.4582 0.7320 0.3418; neighbours 2 Fe at 1.88–1.99 Å, 2 Ni at 2.00–2.01 Å
O ×1 at 0.3935 0.1317 0.5686; neighbours 2 Fe at 2.07–2.10 Å, 3 Ni at 2.13–2.21 Å
O ×1 at 0.7161 0.5706 0.4810; neighbours 2 Fe at 2.10–2.15 Å, 3 Ni at 2.15–2.22 Å
O ×1 at 0.3981 0.6171 0.6022; neighbours 2 Fe at 1.85–1.95 Å, 2 Ni at 1.94–1.98 Å
O ×1 at 0.6773 0.9223 0.7153; neighbours 2 Fe at 1.88–1.95 Å, 2 Ni at 2.01–2.11 Å
O ×1 at 0.4474 0.7853 0.8454; neighbours 1 Fe at 1.91 Å, 3 Ni at 1.95–2.05 Å
O ×1 at 0.6904 0.6564 0.9636; neighbours 3 Fe at 1.85–2.07 Å, 1 Ni at 2.07 Å
O ×1 at 0.6883 0.4303 0.7170; neighbours 2 Fe at 1.89 Å, 2 Ni at 2.06–2.08 Å
O ×1 at 0.9187 0.7862 0.8490; neighbours 2 Ni at 1.95–2.07 Å, 2 Fe at 1.95 Å
O ×1 at 0.8975 0.5923 0.5992; neighbours 3 Ni at 1.97–2.07 Å, 2 Fe at 2.04 Å
O ×1 at 0.9205 0.3146 0.8465; neighbours 1 Fe at 1.91 Å, 3 Ni at 1.93–2.03 Å
O ×1 at 0.1584 0.4491 0.7162; neighbours 1 Fe at 1.85 Å, 3 Ni at 2.02 Å
O ×1 at 0.1931 0.6309 0.9668; neighbours 3 Fe at 1.88–2.07 Å, 1 Ni at 2.07 Å
O ×1 at 0.1959 0.1614 0.9657; neighbours 4 Fe at 1.90–2.09 Å
O ×1 at 0.4230 0.2890 0.8474; neighbours 3 Fe at 1.92–2.00 Å, 1 Ni at 2.04 Å
O ×1 at 0.6666 0.1581 0.9663; neighbours 3 Fe at 1.88–2.09 Å, 1 Ni at 2.08 Å
Volume 581.8 Å³ per formula unit, formation energy -1.497 eV/atom

### NiFeO3
Space group R3 (No. 146), 30 atoms in the conventional cell
Cell: a = 4.945 Å, c = 13.334 Å
Fe ×3 at 0.3333 0.6667 0.5271; neighbours 6 O at 1.92–2.10 Å
Fe ×3 at 0.6667 0.3333 0.4760; neighbours 6 O at 1.92–2.11 Å
Ni ×3 at 0.0000 0.0000 0.3470; neighbours 6 O at 1.97–2.01 Å
Ni ×3 at 0.0000 0.0000 0.6565; neighbours 6 O at 1.90 Å
O ×9 at 0.6846 0.0296 0.5837; neighbours 2 Ni at 1.90–2.01 Å, 2 Fe at 1.92–2.11 Å
O ×9 at 0.6282 0.6629 0.4141; neighbours 2 Ni at 1.90–1.97 Å, 2 Fe at 1.92–2.10 Å
Volume 47.1 Å³ per formula unit, formation energy -1.327 eV/atom

### Ni2FeO4
Space group R-3m (No. 166), 42 atoms in the conventional cell
Cell: a = 5.783 Å, c = 14.221 Å
Fe ×6 at 0.0000 0.0000 0.3725; neighbours 4 O at 1.85–1.88 Å
Ni ×9 at 0.5000 0.5000 0.5000; neighbours 6 O at 1.98–2.01 Å
Ni ×3 at 0.6667 0.3333 0.3333; neighbours 6 O at 1.95 Å
O ×18 at 0.1775 0.8225 0.5839; neighbours 1 Fe at 1.88 Å, 3 Ni at 1.95–2.01 Å
O ×6 at 0.6667 0.3333 0.5754; neighbours 1 Fe at 1.85 Å, 3 Ni at 1.98 Å
Volume 68.7 Å³ per formula unit, formation energy -1.359 eV/atom

### Ni9Fe21O40
Space group I-4 (No. 82), 140 atoms in the conventional cell
Cell: a = 13.258 Å, c = 8.387 Å
Fe ×8 at 0.6504 0.3003 0.6252; neighbours 6 O at 2.01 Å
Fe ×8 at 0.7508 0.9996 0.1245; neighbours 6 O at 2.01 Å
Fe ×8 at 0.7007 0.1503 0.3759; neighbours 6 O at 2.01 Å
Fe ×8 at 0.4504 0.3999 0.1249; neighbours 6 O at 2.01 Å
Fe ×8 at 0.5503 0.1006 0.6265; neighbours 6 O at 2.01 Å
Fe ×2 at 0.5000 0.0000 0.2500; neighbours 4 O at 1.99 Å
Ni ×8 at 0.6003 0.2000 0.9999; neighbours 4 O at 1.96 Å
Ni ×8 at 0.8003 0.0998 0.7501; neighbours 4 O at 1.96 Å
Ni ×2 at 0.0000 0.0000 0.0000; neighbours 4 O at 1.96 Å
O ×8 at 0.7075 0.1454 0.1356; neighbours 1 Ni at 1.96 Å, 3 Fe at 2.02 Å
O ×8 at 0.8921 0.0536 0.1350; neighbours 1 Ni at 1.96 Å, 3 Fe at 2.01 Å
O ×8 at 0.7537 0.0076 0.3650; neighbours 1 Ni at 1.96 Å, 3 Fe at 2.02 Å
O ×8 at 0.4542 0.4079 0.8850; neighbours 1 Ni at 1.96 Å, 3 Fe at 2.01 Å
O ×8 at 0.8083 0.8461 0.6346; neighbours 1 Ni at 1.96 Å, 3 Fe at 2.01 Å
O ×8 at 0.6466 0.2925 0.3855; neighbours 1 Ni at 1.96 Å, 3 Fe at 2.01 Å
O ×8 at 0.5082 0.2466 0.6158; neighbours 1 Ni at 1.96 Å, 3 Fe at 2.02 Å
O ×8 at 0.5550 0.1096 0.3876; neighbours 4 Fe at 1.99 Å
O ×8 at 0.6925 0.1544 0.6162; neighbours 1 Ni at 1.96 Å, 3 Fe at 2.02 Å
O ×8 at 0.4081 0.0460 0.6344; neighbours 1 Ni at 1.96 Å, 3 Fe at 2.01 Å
Volume 737.1 Å³ per formula unit, formation energy -1.535 eV/atom


# Relaxed crystal structures (±0.03 eV per atom)

### Ni2FeO4
Space group Fd-3m (No. 227), 56 atoms in the conventional cell, origin choice 2
Cell: a = 8.188 Å
Fe ×8 at 0.8750 0.3750 0.8750; neighbours 4 O at 1.87 Å
Ni ×16 at 0.7500 0.2500 0.5000; neighbours 6 O at 1.99 Å
O ×32 at 0.7571 0.4929 0.4929; neighbours 1 Fe at 1.87 Å, 3 Ni at 1.99 Å
Volume 68.6 Å³ per formula unit, formation energy -9.51 eV per formula unit
Same arrangement of atoms: ZnSc2S4, CdCr2S4, ZnAl2Se4, ZnMn2Se4

---

### Ni8Fe11O24
Space group C2/m (No. 12), 86 atoms in the conventional cell
Cell: a = 10.096 Å, b = 5.854 Å, c = 14.851 Å, β = 90.38 °
Fe ×4 at 0.0026 0.0000 0.1508; neighbours 4 O at 1.81–1.94 Å, 1 Ni at 2.24 Å
Fe ×4 at 0.6641 0.0000 0.4589; neighbours 4 O at 1.88–1.91 Å
Fe ×4 at 0.6683 0.0000 0.2019; neighbours 4 O at 1.87–1.94 Å
Fe ×8 at 0.4122 0.2429 0.3348; neighbours 6 O at 1.96–2.07 Å
Fe ×2 at 0.0000 0.0000 0.5000; neighbours 6 O at 2.00–2.03 Å
Ni ×4 at 0.1692 0.0000 0.3368; neighbours 6 O at 1.98–2.07 Å
Ni ×4 at 0.3335 0.0000 0.1653; neighbours 6 O at 2.07–2.11 Å
Ni ×2 at 0.0000 0.0000 0.0000; neighbours 6 O at 2.07 Å, 2 Fe at 2.24 Å
Ni ×2 at 0.5000 0.0000 0.0000; neighbours 6 O at 2.03–2.11 Å
Ni ×4 at 0.2500 0.7500 0.0000; neighbours 6 O at 2.03–2.11 Å
O ×8 at 0.2559 0.2401 0.2532; neighbours 2 Fe at 1.92–1.98 Å, 2 Ni at 2.07 Å
O ×4 at 0.3365 0.0000 0.4127; neighbours 3 Fe at 1.91–1.99 Å, 1 Ni at 2.02 Å
O ×4 at 0.4937 0.0000 0.2557; neighbours 3 Fe at 1.94–2.02 Å, 1 Ni at 2.09 Å
O ×8 at 0.4244 0.7376 0.5821; neighbours 3 Fe at 1.88–2.06 Å, 1 Ni at 2.07 Å
O ×4 at 0.8402 0.0000 0.4167; neighbours 4 Fe at 1.89–2.07 Å
O ×4 at 0.9968 0.0000 0.2728; neighbours 3 Fe at 1.81–1.96 Å, 1 Ni at 1.98 Å
O ×8 at 0.5805 0.2543 0.9162; neighbours 1 Fe at 1.94 Å, 4 Ni at 2.07–2.11 Å
O ×4 at 0.6674 0.0000 0.0761; neighbours 1 Fe at 1.87 Å, 3 Ni at 2.03 Å
O ×4 at 0.8348 0.0000 0.9170; neighbours 1 Fe at 1.93 Å, 4 Ni at 2.07–2.10 Å
Volume 438.8 Å³ per formula unit, formation energy -63.81 eV per formula unit